Crystal structure (computed, from a machine-learned potential, ±0.05 eV/atom)

### MgH4C4O4
Space group P2_1/c (No. 14), 156 atoms in the conventional cell
Cell: a = 11.302 Å, b = 9.893 Å, c = 18.530 Å, β = 126.36 °
Mg ×4 at 0.6196 0.0730 0.8644
Mg ×2 at 0.5000 0.0000 0.0000
Mg ×4 at 0.5639 0.3780 0.8033
Mg ×2 at 0.0000 0.0000 0.0000
H ×4 at 0.2043 0.9437 0.7343
H ×4 at 0.4687 0.3884 0.9287
H ×4 at 0.9878 0.2876 0.9742
H ×4 at 0.5070 0.7352 0.8732
H ×4 at 0.7693 0.8557 0.0833
H ×4 at 0.7495 0.7602 0.7852
H ×4 at 0.2156 0.7434 0.8335
H ×4 at 0.1273 0.5757 0.7111
H ×4 at 0.0350 0.3536 0.7185
H ×4 at 0.0351 0.2961 0.8485
H ×4 at 0.1244 0.4644 0.9707
H ×4 at 0.2096 0.6881 0.9603
C ×4 at 0.1760 0.6453 0.8361
C ×4 at 0.1272 0.5512 0.7680
C ×4 at 0.0756 0.4258 0.7723
C ×4 at 0.0747 0.3940 0.8452
C ×4 at 0.1239 0.4880 0.9135
C ×4 at 0.1733 0.6139 0.9083
C ×4 at 0.3138 0.9680 0.7947
C ×4 at 0.4972 0.2820 0.9309
C ×4 at 0.8697 0.2680 0.9327
C ×4 at 0.4984 0.6566 0.8286
C ×4 at 0.7759 0.9135 0.0356
C ×4 at 0.7690 0.8452 0.8291
O ×4 at 0.4143 0.9845 0.7840
O ×4 at 0.3309 0.9770 0.8669
O ×4 at 0.5348 0.2490 0.8803
O ×4 at 0.4909 0.2042 0.9807
O ×4 at 0.8317 0.1457 0.9304
O ×4 at 0.7851 0.3644 0.8925
O ×4 at 0.5617 0.1899 0.7526
O ×4 at 0.5478 0.5431 0.8609
O ×4 at 0.6610 0.9802 0.9767
O ×4 at 0.8913 0.9083 0.0423
O ×4 at 0.6550 0.9083 0.8091
O ×4 at 0.8971 0.8712 0.8925
Volume 139.1 Å³ per formula unit, formation energy -1.064 eV/atom